Crystal structures (computed, ±0.05 eV/atom)

### CuCr2Se3Br
Space group R-3m (No. 166), 42 atoms in the conventional cell
Cell: a = 7.420 Å, c = 18.024 Å
Cr ×3 at 0.3333 0.6667 0.1667; neighbours 6 Se at 2.52 Å
Cr ×9 at 0.0000 0.5000 0.0000; neighbours 4 Se at 2.51 Å, 2 Br at 2.58 Å
Cu ×6 at 0.3333 0.6667 0.5660; neighbours 3 Se at 2.34 Å, 1 Br at 2.76 Å
Se ×18 at 0.6401 0.8200 0.0794; neighbours 1 Cu at 2.34 Å, 3 Cr at 2.51 Å
Br ×6 at 0.3333 0.6667 0.9204; neighbours 3 Cr at 2.58 Å, 1 Cu at 2.76 Å
Volume 143.3 Å³ per formula unit, formation energy -0.665 eV/atom

### CrH9N3Br3
Space group P-1 (No. 2), 32 atoms in the conventional cell
Cell: a = 5.860 Å, b = 6.794 Å, c = 9.973 Å, α = 85.52 °, β = 86.80 °, γ = 84.59 °
Cr ×1 at 0.5000 0.0000 0.0000; neighbours 2 N at 2.07 Å, 4 Br at 2.50 Å
Cr ×1 at 0.0000 0.5000 0.5000; neighbours 4 N at 2.08 Å, 2 Br at 2.48 Å
H ×2 at 0.8002 0.1153 0.1589; neighbours 1 N at 1.02 Å
H ×2 at 0.1373 0.1246 0.5694; neighbours 1 N at 1.02 Å
H ×2 at 0.2151 0.6498 0.2812; neighbours 1 N at 1.02 Å
H ×2 at 0.1292 0.4354 0.2469; neighbours 1 N at 1.02 Å
H ×2 at 0.3594 0.4422 0.3304; neighbours 1 N at 1.02 Å
H ×2 at 0.2279 0.2646 0.6784; neighbours 1 N at 1.02 Å
H ×2 at 0.8762 0.1867 0.0045; neighbours 1 N at 1.02 Å
H ×2 at 0.6664 0.3107 0.0835; neighbours 1 N at 1.02 Å
H ×2 at 0.3653 0.2427 0.5333; neighbours 1 N at 1.02 Å
Br ×2 at 0.7136 0.9927 0.7755; neighbours 1 Cr at 2.50 Å
Br ×2 at 0.2653 0.3108 0.9200; neighbours 1 Cr at 2.51 Å
Br ×2 at 0.2561 0.7224 0.5905; neighbours 1 Cr at 2.48 Å
N ×2 at 0.1969 0.5075 0.3190; neighbours 3 H at 1.02 Å, 1 Cr at 2.09 Å
N ×2 at 0.2043 0.2557 0.5782; neighbours 3 H at 1.02 Å, 1 Cr at 2.08 Å
N ×2 at 0.7371 0.1706 0.0693; neighbours 3 H at 1.02 Å, 1 Cr at 2.07 Å
Volume 196.8 Å³ per formula unit, formation energy -0.623 eV/atom

### NaCr12Si8BrO28
Space group I4mm (No. 107), 100 atoms in the conventional cell
Cell: a = 10.234 Å, c = 12.945 Å
Na ×2 at 0.0000 0.0000 0.0454; neighbours 8 O at 2.42–2.89 Å
Cr ×8 at 0.7712 0.0000 0.2868; neighbours 4 O at 2.02 Å
Cr ×8 at 0.7304 0.5000 0.2154; neighbours 4 O at 2.00 Å
Cr ×8 at 0.6736 0.0000 0.4997; neighbours 4 O at 2.00 Å
Si ×8 at 0.7824 0.7824 0.1118; neighbours 4 O at 1.61–1.64 Å
Si ×8 at 0.2161 0.2161 0.8888; neighbours 4 O at 1.61–1.64 Å
Br ×2 at 0.0000 0.0000 0.4624
O ×8 at 0.8588 0.8588 0.2028; neighbours 1 Si at 1.61 Å, 2 Cr at 2.02 Å, 1 Na at 2.89 Å
O ×8 at 0.6427 0.6427 0.2953; neighbours 1 Si at 1.61 Å, 2 Cr at 2.00 Å
O ×16 at 0.6851 0.8715 0.3833; neighbours 1 Si at 1.62 Å, 2 Cr at 2.00 Å
O ×16 at 0.8131 0.6273 0.1170; neighbours 1 Si at 1.62 Å, 2 Cr at 2.00 Å
O ×8 at 0.3376 0.3376 0.5008; neighbours 2 Si at 1.64 Å, 1 Na at 2.42 Å
Volume 677.8 Å³ per formula unit, formation energy -2.510 eV/atom

* * *

Crystal structures (±0.03 eV per atom)

### Cr2PBrO4
Space group P2_1/c (No. 14), 32 atoms in the conventional cell
Cell: a = 6.373 Å, b = 11.583 Å, c = 6.186 Å, β = 91.61 °
Cr ×4 at 0.8590 0.8862 0.9984
Cr ×4 at 0.5337 0.3962 0.1535
P ×4 at 0.6442 0.1280 0.1358
Br ×4 at 0.8748 0.6643 0.9879
O ×4 at 0.3064 0.7511 0.3146
O ×4 at 0.4154 0.5606 0.1595
O ×4 at 0.8339 0.4347 0.5331
O ×4 at 0.4572 0.3819 0.4700
Volume 114.1 Å³ per formula unit, formation energy -16.77 eV per formula unit

### CrSBr
Space group Pmmn (No. 59), 6 atoms in the conventional cell, origin choice 2
Cell: a = 3.502 Å, b = 4.738 Å, c = 7.949 Å
Cr ×2 at 0.7500 0.2500 0.8726
S ×2 at 0.7500 0.7500 0.9233
Br ×2 at 0.2500 0.2500 0.6500
Volume 65.9 Å³ per formula unit, formation energy -2.87 eV per formula unit

### CsBr3
Space group Pnma (No. 62), 16 atoms in the conventional cell
Cell: a = 9.840 Å, b = 6.387 Å, c = 9.460 Å
Cs ×4 at 0.1811 0.7500 0.4578
Br ×4 at 0.8248 0.7500 0.3783
Br ×4 at 0.6196 0.7500 0.5605
Br ×4 at 0.4368 0.7500 0.7379
Volume 148.6 Å³ per formula unit, formation energy -4.34 eV per formula unit

### CsBr
Space group Fm-3m (No. 225), 8 atoms in the conventional cell
Cell: a = 7.185 Å
Cs ×4 at 0.5000 0.0000 0.0000
Br ×4 at 0.0000 0.0000 0.0000
Volume 92.7 Å³ per formula unit, formation energy -4.11 eV per formula unit

### Cs2CuBr3
Space group P2_12_12_1 (No. 19), 24 atoms in the conventional cell
Cell: a = 7.155 Å, b = 10.118 Å, c = 12.876 Å
Cs ×4 at 0.0546 0.3605 0.3889
Cs ×4 at 0.0168 0.2289 0.8405
Cu ×4 at 0.0526 0.4478 0.0632
Br ×4 at 0.9334 0.5696 0.9220
Br ×4 at 0.0114 0.2290 0.1195
Br ×4 at 0.2843 0.5728 0.1535
Volume 233.0 Å³ per formula unit, formation energy -9.20 eV per formula unit

### CsCu2Br3
Space group Cmcm (No. 63), 24 atoms in the conventional cell
Cell: a = 9.923 Å, b = 12.119 Å, c = 5.668 Å
Cs ×4 at 0.0000 0.3228 0.2500
Cu ×8 at 0.3436 0.5000 0.0000
Br ×4 at 0.0000 0.8816 0.2500
Br ×8 at 0.2146 0.6234 0.2500
Volume 170.4 Å³ per formula unit, formation energy -6.37 eV per formula unit